Crystal structures (computed, machine-learned potential, ±5 kJ/mol per atom)

### As2Se3
Space group C2/m (No. 12), 20 atoms in the conventional cell
Cell: a = 13.441 Å, b = 3.708 Å, c = 9.396 Å, β = 95.26 °
As ×4; neighbours 3 Se at 2.42–2.51 Å
As ×4; neighbours 6 Se at 2.51–2.85 Å
Se ×4; neighbours 3 As at 2.51–2.85 Å
Se ×4; neighbours 3 As at 2.42–2.74 Å
Se ×4; neighbours 3 As at 2.51–2.62 Å
Volume 116.6 Å³ per formula unit, formation energy -56 kJ/mol

### LiMgIr
Space group P-43m (No. 215), 12 atoms in the conventional cell
Cell: a = 5.994 Å
Li ×1; neighbours 4 Ir at 2.54 Å, 6 Li at 3.00 Å
Li ×3; neighbours 4 Ir at 2.58 Å, 4 Mg at 3.00 Å, 2 Li at 3.00 Å
Mg ×1; neighbours 4 Ir at 2.65 Å, 6 Mg at 3.00 Å
Mg ×3; neighbours 4 Ir at 2.62 Å, 2 Mg at 3.00 Å, 4 Li at 3.00 Å
Ir ×4; neighbours 4 Li at 2.54–2.58 Å, 4 Mg at 2.62–2.65 Å
Volume 53.8 Å³ per formula unit, formation energy 114 kJ/mol